Crystal structures (calculated, ±0.05 eV per atom)

### Sc4Rh6Ge19
Space group P1 (No. 1), 29 atoms in the conventional cell
Cell: a = 8.209 Å, b = 8.524 Å, c = 8.628 Å, α = 105.15 °, β = 113.50 °, γ = 100.38 °
Sc ×1 at 0.0620 0.9901 0.3401
Sc ×1 at 0.2640 0.0207 0.0128
Sc ×1 at 0.5874 0.6243 0.6538
Sc ×1 at 0.9920 0.3180 0.0332
Ge ×1 at 0.9619 0.3162 0.3526
Ge ×1 at 0.9888 0.7493 0.7217
Ge ×1 at 0.8582 0.6431 0.0365
Ge ×1 at 0.4155 0.5061 0.8973
Ge ×1 at 0.4216 0.9895 0.3490
Ge ×1 at 0.6837 0.0408 0.7087
Ge ×1 at 0.8813 0.9281 0.9616
Ge ×1 at 0.7472 0.7575 0.3484
Ge ×1 at 0.6164 0.3001 0.1014
Ge ×1 at 0.3195 0.3153 0.5502
Ge ×1 at 0.3559 0.0928 0.7233
Ge ×1 at 0.1293 0.6179 0.9720
Ge ×1 at 0.7334 0.3263 0.6081
Ge ×1 at 0.6843 0.0253 0.1175
Ge ×1 at 0.3619 0.6234 0.2831
Ge ×1 at 0.0617 0.1336 0.7426
Ge ×1 at 0.0348 0.6362 0.3556
Ge ×1 at 0.3348 0.7503 0.7802
Ge ×1 at 0.4167 0.3436 0.2823
Rh ×1 at 0.4716 0.7857 0.1181
Rh ×1 at 0.6294 0.3595 0.8393
Rh ×1 at 0.3595 0.8303 0.5362
Rh ×1 at 0.7796 0.0573 0.4519
Rh ×1 at 0.0688 0.4031 0.6820
Rh ×1 at 0.7790 0.5156 0.4407
Volume 506.1 Å³ per formula unit, formation energy -9.84 eV per formula unit

### MgLaFe2Al7
Space group Pbam (No. 55), 44 atoms in the conventional cell
Cell: a = 12.861 Å, b = 14.522 Å, c = 4.043 Å
La ×4 at 0.3373 0.1808 0.0000
Mg ×4 at 0.3300 0.4515 0.0000
Al ×2 at 0.0000 0.0000 0.5000
Al ×4 at 0.3367 0.0036 0.5000
Al ×2 at 0.0000 0.5000 0.0000
Al ×4 at 0.0224 0.3664 0.5000
Al ×4 at 0.1555 0.1188 0.5000
Al ×4 at 0.0895 0.2438 0.0000
Al ×4 at 0.2260 0.3259 0.5000
Al ×4 at 0.4501 0.3228 0.5000
Fe ×4 at 0.1374 0.3978 0.0000
Fe ×4 at 0.0329 0.0904 0.0000
Volume 188.8 Å³ per formula unit, formation energy -3.85 eV per formula unit

### Cs2NaMoC4N7O
Space group P2_1/c (No. 14), 64 atoms in the conventional cell
Cell: a = 7.850 Å, b = 15.641 Å, c = 12.831 Å, β = 127.66 °
Cs ×4 at 0.2819 0.8631 0.0458
Cs ×4 at 0.1561 0.3581 0.9168
Na ×4 at 0.4254 0.1533 0.1621
Mo ×4 at 0.0184 0.1078 0.7793
C ×4 at 0.1626 0.1901 0.7179
C ×4 at 0.2545 0.8072 0.3241
C ×4 at 0.2429 0.0095 0.8188
C ×4 at 0.1607 0.9932 0.2132
N ×4 at 0.2382 0.2330 0.6812
N ×4 at 0.3984 0.7593 0.3837
N ×4 at 0.3617 0.9548 0.8406
N ×4 at 0.2424 0.0504 0.2005
N ×4 at 0.8428 0.0608 0.5672
N ×4 at 0.7816 0.1114 0.4817
N ×4 at 0.7251 0.1613 0.3996
O ×4 at 0.1370 0.1500 0.9307
Volume 311.8 Å³ per formula unit, formation energy -4.89 eV per formula unit

### Ba3Fe2Ge4O14
Space group C2 (No. 5), 46 atoms in the conventional cell
Cell: a = 14.860 Å, b = 8.392 Å, c = 5.241 Å, β = 91.15 °
Ba ×2 at 0.0000 0.5647 0.0000
Ba ×4 at 0.7930 0.2098 0.0087
Fe ×2 at 0.5000 0.5030 0.0000
Fe ×2 at 0.0000 0.2296 0.5000
Ge ×4 at 0.6237 0.3792 0.4866
Ge ×4 at 0.6679 0.0016 0.5103
O ×4 at 0.9456 0.8264 0.7666
O ×4 at 0.9404 0.1558 0.7798
O ×4 at 0.6037 0.5092 0.7327
O ×4 at 0.6705 0.0009 0.1862
O ×4 at 0.8453 0.6949 0.3554
O ×4 at 0.9135 0.3840 0.3481
O ×4 at 0.7283 0.4395 0.3434
Volume 326.7 Å³ per formula unit, formation energy -54.50 eV per formula unit

### LiTbP4O12
Space group C2/c (No. 15), 72 atoms in the conventional cell
Cell: a = 16.208 Å, b = 6.986 Å, c = 9.562 Å, β = 126.05 °
Li ×4 at 0.5000 0.2055 0.2500
Tb ×4 at 0.5000 0.7029 0.2500
P ×8 at 0.8622 0.4463 0.8388
P ×8 at 0.8530 0.8480 0.9032
O ×8 at 0.3861 0.2191 0.4541
O ×8 at 0.4357 0.9970 0.7984
O ×8 at 0.7446 0.9204 0.8443
O ×8 at 0.8422 0.6231 0.9187
O ×8 at 0.5706 0.4127 0.4160
O ×8 at 0.3705 0.6156 0.2701
Volume 218.8 Å³ per formula unit, formation energy -50.23 eV per formula unit

### RbNbAsClO5
Space group P4/nmm (No. 129), 18 atoms in the conventional cell, origin choice 2
Cell: a = 6.650 Å, c = 7.620 Å
Rb ×2 at 0.7500 0.2500 0.5000
Nb ×2 at 0.7500 0.7500 0.8979
As ×2 at 0.2500 0.7500 0.0000
Cl ×2 at 0.2500 0.2500 0.4499
O ×8 at 0.2500 0.5528 0.1367
O ×2 at 0.2500 0.2500 0.8784
Volume 168.5 Å³ per formula unit, formation energy -19.58 eV per formula unit
Same arrangement of atoms: RbMoPClO5, KMoPClO5